# Crystal structures (computed, ±0.05 eV/atom)

### HoH15C3O15
Space group P-1 (No. 2), 68 atoms in the conventional cell
Cell: a = 6.266 Å, b = 8.894 Å, c = 11.835 Å, α = 70.32 °, β = 86.56 °, γ = 71.27 °
Ho ×2 at 0.6164 0.1063 0.2496; neighbours 10 O at 2.26–3.18 Å
H ×2 at 0.0047 0.2376 0.2569; neighbours 1 O at 0.99 Å
H ×2 at 0.8379 0.3728 0.1489; neighbours 1 O at 0.98 Å
H ×2 at 0.7762 0.1363 0.4665; neighbours 1 O at 0.99 Å
H ×2 at 0.7449 0.9580 0.5163; neighbours 1 O at 0.97 Å
H ×2 at 0.0202 0.8215 0.2322; neighbours 1 O at 0.97 Å
H ×2 at 0.0347 0.8239 0.3636; neighbours 1 O at 0.99 Å
H ×2 at 0.7869 0.1484 0.9971; neighbours 1 O at 0.98 Å
H ×2 at 0.7116 0.9864 0.0333; neighbours 1 O at 0.96 Å
H ×2 at 0.6660 0.6772 0.1761; neighbours 1 O at 0.97 Å
H ×2 at 0.4849 0.4684 0.3290; neighbours 1 O at 1.00 Å
H ×2 at 0.1341 0.1708 0.1125; neighbours 1 O at 0.98 Å
H ×2 at 0.7026 0.3567 0.5262; neighbours 1 O at 0.97 Å
H ×2 at 0.9209 0.3603 0.4537; neighbours 1 O at 0.98 Å
H ×2 at 0.7064 0.4149 0.8927; neighbours 1 O at 0.97 Å
H ×2 at 0.9633 0.3452 0.9055; neighbours 1 O at 0.97 Å
C ×2 at 0.5409 0.7549 0.3067; neighbours 3 O at 1.24–1.35 Å
C ×2 at 0.2664 0.3484 0.3417; neighbours 3 O at 1.22–1.35 Å
C ×2 at 0.3047 0.3222 0.0340; neighbours 3 O at 1.24–1.39 Å
O ×2 at 0.8909 0.2526 0.1964; neighbours 2 H at 0.98 Å, 1 Ho at 2.41 Å
O ×2 at 0.7507 0.0473 0.4425; neighbours 2 H at 0.97–0.99 Å, 1 Ho at 2.31 Å
O ×2 at 0.9687 0.8922 0.2813; neighbours 2 H at 0.97–0.99 Å, 1 Ho at 2.36 Å
O ×2 at 0.7570 0.0585 0.0651; neighbours 2 H at 0.96–0.98 Å, 1 Ho at 2.42 Å
O ×2 at 0.6126 0.7817 0.1936; neighbours 1 H at 0.97 Å, 1 C at 1.35 Å, 1 Ho at 3.18 Å
O ×2 at 0.5012 0.8799 0.3410; neighbours 1 C at 1.26 Å, 1 Ho at 2.26 Å
O ×2 at 0.5185 0.6163 0.3652; neighbours 1 C at 1.24 Å
O ×2 at 0.2589 0.2123 0.3274; neighbours 1 C at 1.29 Å, 1 Ho at 2.40 Å
O ×2 at 0.4685 0.3701 0.3117; neighbours 1 H at 1.00 Å, 1 C at 1.35 Å, 1 Ho at 2.57 Å
O ×2 at 0.1176 0.4492 0.3754; neighbours 1 C at 1.22 Å
O ×2 at 0.4426 0.3546 0.0858; neighbours 1 C at 1.24 Å, 1 Ho at 2.38 Å
O ×2 at 0.2901 0.1613 0.0901; neighbours 1 H at 0.98 Å, 1 C at 1.39 Å, 1 Ho at 2.68 Å
O ×2 at 0.1883 0.4132 0.9392; neighbours 1 C at 1.25 Å
O ×2 at 0.8381 0.2861 0.5020; neighbours 2 H at 0.97 Å
O ×2 at 0.8313 0.3165 0.8925; neighbours 2 H at 0.97 Å
Volume 293.6 Å³ per formula unit, formation energy -1.427 eV/atom

### Cd3H16C8N20F2
Space group P2_1/c (No. 14), 98 atoms in the conventional cell
Cell: a = 9.339 Å, b = 7.760 Å, c = 13.070 Å, β = 104.88 °
Cd ×4 at 0.3427 0.7059 0.9837; neighbours 5 N at 2.28–2.59 Å, 1 F at 2.36 Å
Cd ×2 at 0.0000 0.5000 0.5000; neighbours 4 N at 2.28–2.33 Å, 2 F at 2.28 Å
H ×4 at 0.0339 0.1160 0.2243; neighbours 1 N at 1.02 Å
H ×4 at 0.0381 0.1400 0.5995; neighbours 1 N at 1.02 Å
H ×4 at 0.5953 0.5215 0.6418; neighbours 1 N at 1.02 Å
H ×4 at 0.5784 0.7680 0.8214; neighbours 1 N at 1.01 Å
H ×4 at 0.1523 0.9596 0.6188; neighbours 1 N at 1.01 Å
H ×4 at 0.2327 0.9628 0.8611; neighbours 1 N at 1.02 Å
H ×4 at 0.5353 0.8665 0.7030; neighbours 1 N at 1.01 Å
H ×4 at 0.8532 0.8959 0.6528; neighbours 1 N at 1.01 Å
C ×4 at 0.2202 0.1553 0.5407; neighbours 3 N at 1.33–1.36 Å
C ×4 at 0.3714 0.7255 0.7358; neighbours 3 N at 1.32–1.38 Å
C ×4 at 0.1915 0.5660 0.7440; neighbours 3 N at 1.32–1.37 Å
C ×4 at 0.6903 0.6643 0.5470; neighbours 3 N at 1.32–1.38 Å
N ×4 at 0.3437 0.0834 0.5272; neighbours 1 C at 1.33 Å, 1 N at 1.41 Å, 1 Cd at 2.32 Å
N ×4 at 0.3155 0.6394 0.8068; neighbours 2 C at 1.35 Å, 1 Cd at 2.32 Å
N ×4 at 0.6691 0.5128 0.5970; neighbours 2 H at 1.02 Å, 1 C at 1.38 Å, 1 Cd at 2.59 Å
N ×4 at 0.8082 0.6884 0.5067; neighbours 2 C at 1.35 Å, 1 Cd at 2.33 Å
N ×4 at 0.1693 0.6074 0.6434; neighbours 1 C at 1.32 Å, 1 N at 1.40 Å, 1 Cd at 2.28 Å
N ×4 at 0.1378 0.0859 0.6014; neighbours 2 H at 1.01 Å, 1 C at 1.35 Å
N ×4 at 0.5971 0.7953 0.5312; neighbours 1 C at 1.32 Å, 1 N at 1.41 Å, 1 Cd at 2.30 Å
N ×4 at 0.0971 0.0385 0.2809; neighbours 2 H at 1.01 Å, 1 C at 1.37 Å
N ×4 at 0.4976 0.8258 0.7652; neighbours 2 H at 1.01 Å, 1 C at 1.38 Å
N ×4 at 0.2892 0.7112 0.6373; neighbours 1 C at 1.32 Å, 1 N at 1.40 Å, 1 Cd at 2.28 Å
F ×4 at 0.0988 0.8023 0.9080; neighbours 2 Cd at 2.28–2.36 Å
Volume 457.7 Å³ per formula unit, formation energy -0.191 eV/atom